# Relaxed crystal structures (computed, from a machine-learned potential, ±1.2 kcal/mol per atom)

DyAl3
Space group Pm-3m (No. 221), 4 atoms in the conventional cell
Cell: a = 4.223 Å
Dy ×1 at 0.0000 0.0000 0.0000
Al ×3 at 0.0000 0.5000 0.5000
Volume 75.3 Å³ per formula unit, formation energy -45 kcal/mol

---

Dy3Al
Space group Pm-3m (No. 221), 4 atoms in the conventional cell
Cell: a = 4.703 Å
Dy ×3 at 0.0000 0.5000 0.5000
Al ×1 at 0.0000 0.0000 0.0000
Volume 104.0 Å³ per formula unit, formation energy -21 kcal/mol

---

DyAl3
Space group R-3m (No. 166), 60 atoms in the conventional cell
Cell: a = 6.040 Å, c = 35.849 Å
Dy ×3 at 0.3333 0.6667 0.6667
Dy ×6 at 0.0000 0.0000 0.8686
Dy ×6 at 0.6667 0.3333 0.9333
Al ×9 at 0.8333 0.6667 0.6667
Al ×18 at 0.0034 0.5017 0.8664
Al ×18 at 0.6365 0.8183 0.9338
Volume 75.5 Å³ per formula unit, formation energy -44 kcal/mol